# Solid-state reactions, energies at 0 K (computed)

MnS + 4 HgS = Hg4MnS5
Formation energies (kcal/mol): MnS −52.2; HgS −11.6; Hg4MnS5 −94.4.
ΔE = 1×(−94.4) − 1×(−52.2) − 4×(−11.6) ≈ 4 ± 5 kcal/mol

3 V2O5 + 5 K2O = 2 K5V3O10
Formation energies (kcal/mol): V2O5 −375; K2O −84; K5V3O10 −1005.
ΔE = 2×(−1005) − 3×(−375) − 5×(−84) = −465 ± 14 kcal/mol

SbF5 + BrF3 = SbBrF8
Formation energies (kcal/mol): SbF5 −322; BrF3 −75; SbBrF8 −412.
ΔE = 1×(−412) − 1×(−322) − 1×(−75) = −15 ± 1.7 kcal/mol